## Crystal structures (calculated, ±0.7 kcal/mol per atom)

### Sr2FeSnO6
Space group P1 (No. 1), 40 atoms in the conventional cell
Cell: a = 5.522 Å, b = 8.034 Å, c = 11.760 Å, α = 109.94 °, β = 90.03 °, γ = 90.07 °
Sr ×1 at 0.9966 0.2507 0.5001; neighbours 12 O at 2.56–3.07 Å
Sr ×1 at 0.0003 0.4935 0.9910; neighbours 12 O at 2.56–3.07 Å
Sr ×1 at 0.0069 0.7558 0.5060; neighbours 12 O at 2.62–3.12 Å
Sr ×1 at 0.9955 0.9997 0.0003; neighbours 12 O at 2.54–3.06 Å
Sr ×1 at 0.5021 0.3692 0.7469; neighbours 12 O at 2.58–3.13 Å
Sr ×1 at 0.5090 0.6266 0.2474; neighbours 12 O at 2.56–3.09 Å
Sr ×1 at 0.4973 0.8764 0.7545; neighbours 12 O at 2.58–3.08 Å
Sr ×1 at 0.4882 0.1265 0.2529; neighbours 12 O at 2.57–3.17 Å
Fe ×1 at 0.9990 0.8776 0.2493; neighbours 6 O at 1.78–1.96 Å
Fe ×1 at 0.9998 0.1203 0.7500; neighbours 6 O at 1.79–1.97 Å
Fe ×1 at 0.0018 0.6098 0.7494; neighbours 6 O at 1.95–2.32 Å
Fe ×1 at 0.0003 0.3958 0.2513; neighbours 6 O at 1.86–2.38 Å
Sn ×1 at 0.5021 0.5010 0.4985; neighbours 6 O at 2.00–2.08 Å
Sn ×1 at 0.4987 0.7502 0.0012; neighbours 6 O at 2.00–2.07 Å
Sn ×1 at 0.5010 0.9987 0.4978; neighbours 6 O at 2.00–2.06 Å
Sn ×1 at 0.4986 0.2520 0.0029; neighbours 6 O at 2.00–2.07 Å
O ×1 at 0.4918 0.2507 0.4989; neighbours 2 Sn at 2.01 Å, 4 Sr at 2.72–2.79 Å
O ×1 at 0.4783 0.5009 0.0018; neighbours 2 Sn at 2.01 Å, 4 Sr at 2.64–2.89 Å
O ×1 at 0.5061 0.7417 0.4829; neighbours 2 Sn at 2.00 Å, 4 Sr at 2.60–3.00 Å
O ×1 at 0.5217 0.0078 0.0153; neighbours 2 Sn at 2.02 Å, 4 Sr at 2.62–2.91 Å
O ×1 at 0.0183 0.3632 0.7496; neighbours 2 Fe at 1.96–1.98 Å, 4 Sr at 2.67–2.85 Å
O ×1 at 0.0066 0.6404 0.2619; neighbours 2 Fe at 1.93–1.96 Å, 4 Sr at 2.70–3.00 Å
O ×1 at 0.9815 0.8980 0.7501; neighbours 2 Fe at 1.79–2.32 Å, 4 Sr at 2.68–2.86 Å
O ×1 at 0.9925 0.0943 0.2399; neighbours 2 Fe at 1.78–2.38 Å, 4 Sr at 2.66–2.88 Å
O ×1 at 0.7245 0.6750 0.8592; neighbours 1 Fe at 1.96 Å, 1 Sn at 2.01 Å, 4 Sr at 2.66–2.97 Å
O ×1 at 0.7214 0.9301 0.3484; neighbours 1 Fe at 1.89 Å, 1 Sn at 2.05 Å, 4 Sr at 2.57–3.11 Å
O ×1 at 0.7217 0.1893 0.8598; neighbours 1 Fe at 1.96 Å, 1 Sn at 2.01 Å, 4 Sr at 2.58–3.01 Å
O ×1 at 0.7305 0.4148 0.3502; neighbours 1 Fe at 1.86 Å, 1 Sn at 2.07 Å, 4 Sr at 2.58–3.12 Å
O ×1 at 0.2764 0.5841 0.6402; neighbours 1 Fe at 1.95 Å, 1 Sn at 2.00 Å, 4 Sr at 2.58–3.04 Å
O ×1 at 0.2771 0.8213 0.1512; neighbours 1 Fe at 1.88 Å, 1 Sn at 2.06 Å, 4 Sr at 2.56–3.07 Å
O ×1 at 0.2819 0.0587 0.6418; neighbours 1 Fe at 1.97 Å, 1 Sn at 2.00 Å, 4 Sr at 2.58–3.07 Å
O ×1 at 0.2692 0.3238 0.1500; neighbours 1 Fe at 1.87 Å, 1 Sn at 2.06 Å, 4 Sr at 2.60–3.05 Å
O ×1 at 0.7880 0.5561 0.6096; neighbours 1 Fe at 1.95 Å, 1 Sn at 2.00 Å, 4 Sr at 2.62–3.02 Å
O ×1 at 0.7974 0.7853 0.1135; neighbours 1 Fe at 1.88 Å, 1 Sn at 2.07 Å, 4 Sr at 2.56–3.17 Å
O ×1 at 0.7895 0.0596 0.6072; neighbours 1 Fe at 1.96 Å, 1 Sn at 2.00 Å, 4 Sr at 2.56–3.08 Å
O ×1 at 0.7954 0.3230 0.1167; neighbours 1 Fe at 1.87 Å, 1 Sn at 2.07 Å, 4 Sr at 2.59–3.11 Å
O ×1 at 0.2139 0.7112 0.8900; neighbours 1 Fe at 1.96 Å, 1 Sn at 2.00 Å, 4 Sr at 2.54–3.13 Å
O ×1 at 0.2006 0.9527 0.3873; neighbours 1 Fe at 1.89 Å, 1 Sn at 2.06 Å, 4 Sr at 2.57–3.09 Å
O ×1 at 0.2134 0.1827 0.8919; neighbours 1 Fe at 1.96 Å, 1 Sn at 2.00 Å, 4 Sr at 2.55–3.07 Å
O ×1 at 0.2051 0.4316 0.3831; neighbours 1 Fe at 1.86 Å, 1 Sn at 2.08 Å, 4 Sr at 2.59–3.09 Å
Volume 122.6 Å³ per formula unit, formation energy -547 kcal/mol

### Sr2FeSnO6
Space group C2 (No. 5), 80 atoms in the conventional cell
Cell: a = 11.023 Å, b = 8.080 Å, c = 12.326 Å, β = 116.54 °
Sr ×4 at 0.7498 0.7520 0.9985; neighbours 12 O at 2.58–3.06 Å
Sr ×2 at 0.5000 0.7557 0.5000; neighbours 12 O at 2.59–3.06 Å
Sr ×2 at 0.5000 0.2488 0.5000; neighbours 12 O at 2.58–3.03 Å
Sr ×4 at 0.3769 0.7504 0.7501; neighbours 12 O at 2.58–3.07 Å
Sr ×4 at 0.6279 0.2540 0.2510; neighbours 12 O at 2.58–3.07 Å
Fe ×4 at 0.6252 0.5038 0.7492; neighbours 6 O at 1.78–1.96 Å
Fe ×4 at 0.6245 0.0235 0.7503; neighbours 6 O at 1.92–2.42 Å
Sn ×2 at 0.0000 0.9998 0.0000; neighbours 6 O at 1.98–2.08 Å
Sn ×4 at 0.2499 0.4998 0.4991; neighbours 6 O at 2.00–2.06 Å
Sn ×2 at 0.0000 0.5000 0.0000; neighbours 6 O at 1.98–2.09 Å
O ×2 at 0.5000 0.7494 0.0000; neighbours 2 Sn at 2.02 Å, 4 Sr at 2.76 Å
O ×4 at 0.7494 0.2494 0.5011; neighbours 2 Sn at 2.02 Å, 4 Sr at 2.74–2.77 Å
O ×2 at 0.5000 0.2494 0.0000; neighbours 2 Sn at 2.02 Å, 4 Sr at 2.75–2.77 Å
O ×4 at 0.6245 0.7244 0.7498; neighbours 2 Fe at 1.78–2.42 Å, 4 Sr at 2.74–2.77 Å
O ×4 at 0.6258 0.2610 0.7491; neighbours 2 Fe at 1.92–1.96 Å, 4 Sr at 2.75–2.80 Å
O ×4 at 0.4362 0.4973 0.6493; neighbours 1 Fe at 1.89 Å, 1 Sn at 2.06 Å, 4 Sr at 2.58–3.06 Å
O ×4 at 0.1874 0.4983 0.1534; neighbours 1 Fe at 1.87 Å, 1 Sn at 2.09 Å, 4 Sr at 2.58–3.06 Å
O ×4 at 0.9314 0.4977 0.6465; neighbours 1 Fe at 1.94 Å, 1 Sn at 2.00 Å, 4 Sr at 2.58–3.03 Å
O ×4 at 0.1814 0.9969 0.1419; neighbours 1 Fe at 1.96 Å, 1 Sn at 1.98 Å, 4 Sr at 2.59–3.02 Å
O ×4 at 0.5947 0.4973 0.8868; neighbours 1 Fe at 1.87 Å, 1 Sn at 2.08 Å, 4 Sr at 2.59–3.03 Å
O ×4 at 0.3486 0.4992 0.3920; neighbours 1 Fe at 1.89 Å, 1 Sn at 2.05 Å, 4 Sr at 2.58–3.07 Å
O ×4 at 0.5909 0.9975 0.8927; neighbours 1 Fe at 1.96 Å, 1 Sn at 1.98 Å, 4 Sr at 2.58–3.07 Å
O ×4 at 0.8361 0.4952 0.3876; neighbours 1 Fe at 1.95 Å, 1 Sn at 2.01 Å, 4 Sr at 2.59–3.01 Å
Volume 122.8 Å³ per formula unit, formation energy -548 kcal/mol

### Sr2FeSnO6
Space group P4/mmm (No. 123), 10 atoms in the conventional cell
Cell: a = 5.548 Å, c = 3.968 Å
Sr ×2 at 0.5000 0.0000 0.0000; neighbours 12 O at 2.77–2.79 Å
Fe ×1 at 0.0000 0.0000 0.5000; neighbours 6 O at 1.90–1.98 Å
Sn ×1 at 0.5000 0.5000 0.5000; neighbours 6 O at 1.98–2.02 Å
O ×4 at 0.2424 0.2424 0.5000; neighbours 1 Fe at 1.90 Å, 1 Sn at 2.02 Å, 4 Sr at 2.79 Å
O ×1 at 0.5000 0.5000 0.0000; neighbours 2 Sn at 1.98 Å, 4 Sr at 2.77 Å
O ×1 at 0.0000 0.0000 0.0000; neighbours 2 Fe at 1.98 Å, 4 Sr at 2.77 Å
Volume 122.1 Å³ per formula unit, formation energy -544 kcal/mol